Relaxed crystal structures (calculated, ±5 kJ/mol per atom)

### CH2F6O4Sb
Space group C2/c (No. 15), 112 atoms in the conventional cell
Cell: a = 13.657 Å, b = 8.427 Å, c = 13.788 Å, β = 112.37 °
Sb ×8; neighbours 6 F at 1.86–1.92 Å
H ×8; neighbours 1 O at 1.01 Å
H ×8; neighbours 1 O at 1.01 Å
C ×8; neighbours 2 O at 1.25 Å, 1 C at 1.53 Å
O ×8; neighbours 1 H at 1.01 Å, 1 C at 1.25 Å
O ×8; neighbours 1 H at 1.01 Å, 1 C at 1.25 Å
O ×8; neighbours 1 O at 1.21 Å
O ×8; neighbours 1 O at 1.21 Å
F ×8; neighbours 1 Sb at 1.88 Å
F ×8; neighbours 1 Sb at 1.86 Å
F ×8; neighbours 1 Sb at 1.92 Å
F ×8; neighbours 1 Sb at 1.86 Å
F ×8; neighbours 1 Sb at 1.86 Å
F ×8; neighbours 1 Sb at 1.91 Å
Volume 183.4 Å³ per formula unit, formation energy −2153 kJ/mol

### LaBiO3
Space group R3c (No. 161), 30 atoms in the conventional cell
Cell: a = 6.359 Å, c = 14.513 Å
La ×6; neighbours 6 O at 2.37–2.51 Å
Bi ×6; neighbours 6 O at 2.16–2.67 Å
O ×18; neighbours 2 Bi at 2.16–2.67 Å, 2 La at 2.37–2.51 Å
Volume 84.7 Å³ per formula unit, formation energy −1165 kJ/mol

### CuI
Space group Fm-3m (No. 225), 8 atoms in the conventional cell
Cell: a = 5.697 Å
Cu ×4; neighbours 6 I at 2.85 Å
I ×4; neighbours 6 Cu at 2.85 Å
Volume 46.2 Å³ per formula unit, formation energy −33 kJ/mol

### NbTe2
Space group C2/m (No. 12), 18 atoms in the conventional cell
Cell: a = 14.687 Å, b = 3.622 Å, c = 9.236 Å, β = 109.96 °
Nb ×2; neighbours 6 Te at 2.82–2.86 Å, 6 Nb at 3.29–3.62 Å
Nb ×4; neighbours 6 Te at 2.67–2.90 Å, 4 Nb at 3.29–3.62 Å
Te ×4; neighbours 3 Nb at 2.67–2.82 Å
Te ×4; neighbours 3 Nb at 2.84–2.90 Å
Te ×4; neighbours 3 Nb at 2.74–2.86 Å
Volume 77.0 Å³ per formula unit, formation energy −162 kJ/mol

Crystal structures of CH3NS2Sb (±7 meV/atom)

A) P1, 127.0 Å³ per formula unit, energy above the lowest 28 meV/atom; a = 5.935 Å, b = 9.362 Å, c = 9.444 Å, α = 85.7 °, β = 83.6 °, γ = 77.3 °
   Sb: 1 C at 2.21–2.28 Å, 2 to 4 S at 2.29–2.84 Å
   H: 0 to 1 N at 1.01–1.05 Å, 0 to 1 S at 1.35 Å
   C: 1 N at 1.29–1.45 Å, 0 to 2 C at 1.49–1.53 Å, 1 Sb at 2.21–2.28 Å
   S: 0 to 1 H at 1.35 Å, 1 to 2 Sb at 2.29–2.84 Å
   N: 2 H at 1.01–1.05 Å, 1 C at 1.29–1.45 Å

B) P-1, 135.4 Å³ per formula unit, energy above the lowest 0 meV/atom; a = 7.926 Å, b = 8.166 Å, c = 8.958 Å, α = 81.8 °, β = 73.2 °, γ = 78.5 °
   Sb: 2 to 3 S at 2.33–2.50 Å, 0 to 1 C at 2.22 Å
   H: 0 to 1 N at 1.03–1.04 Å, 0 to 1 S at 1.34 Å, 0 to 1 C at 1.09 Å
   C: 0 to 1 H at 1.09 Å, 1 N at 1.17–1.28 Å, 0 to 1 Sb at 2.22 Å
   S: 0 to 1 H at 1.34 Å, 1 to 2 Sb at 2.33–2.50 Å
   N: 1 to 2 H at 1.03–1.04 Å, 1 C at 1.17–1.28 Å

Crystal structures of C4Sb2O

1) P2_12_12_1, 158.2 Å³ per formula unit, relative energy 123 meV/atom; a = 5.260 Å, b = 6.766 Å, c = 17.778 Å
   Sb (0.896, 0.414, 0.871): 1 O at 1.96 Å, 2 C at 2.08–2.10 Å
   Sb (0.894, 0.430, 0.170): 1 O at 1.96 Å, 2 C at 2.10 Å
   C (0.793, 0.709, 0.853): 1 C at 1.23 Å, 1 Sb at 2.10 Å
   C (0.705, 0.875, 0.842): 1 C at 1.23 Å, 1 Sb at 2.11 Å
   C (0.806, 0.428, 0.985): 1 C at 1.23 Å, 1 Sb at 2.08 Å
   C (0.844, 0.430, 0.053): 1 C at 1.23 Å, 1 Sb at 2.10 Å
   O (0.575, 0.323, 0.826): 2 Sb at 1.96 Å
2) P2_12_12_1, 115.6 Å³ per formula unit, relative energy 0 meV/atom; a = 4.174 Å, b = 8.410 Å, c = 13.177 Å
   Sb (0.408, 0.906, 0.125): 1 O at 1.93 Å, 1 C at 2.11 Å
   Sb (0.245, 0.802, 0.335): 3 C at 2.13–2.22 Å, 1 O at 2.18 Å
   C (0.418, 0.269, 0.046): 2 C at 1.35–1.46 Å, 1 Sb at 2.13 Å
   C (0.094, 0.262, 0.047): 2 C at 1.35–1.46 Å, 1 Sb at 2.13 Å
   C (0.702, 0.702, 0.122): 1 C at 1.24 Å, 1 Sb at 2.11 Å
   C (0.763, 0.558, 0.122): 1 C at 1.24 Å, 1 Sb at 2.22 Å
   O (0.738, 0.044, 0.177): 2 Sb at 1.93–2.18 Å

Crystal structures of Li2CSbPO7 (±1.9 kcal/mol)

A) P-1, 148.4 Å³ per formula unit, relative energy 0.0 kcal/mol; a = 4.923 Å, b = 6.633 Å, c = 9.234 Å, α = 86.7 °, β = 86.8 °, γ = 80.8 °
   Li: 4 O at 1.92–2.06 Å
   Sb: 5 O at 2.07–2.35 Å
   P: 4 O at 1.50–1.57 Å
   C: 3 O at 1.24–1.34 Å
   O: 0 to 1 C at 1.24–1.34 Å, 0 to 2 Li at 1.92–2.06 Å, 0 to 1 Sb at 2.07–2.35 Å, 0 to 1 P at 1.50–1.57 Å
B) P2_1, 147.7 Å³ per formula unit, relative energy 4.3 kcal/mol; a = 5.053 Å, b = 6.544 Å, c = 9.148 Å, β = 102.4 °
   Li: 4 O at 1.87–2.14 Å
   Sb: 5 O at 2.07–2.39 Å
   P: 4 O at 1.51–1.57 Å
   C: 3 O at 1.22–1.34 Å
   O: 0 to 1 C at 1.22–1.34 Å, 1 to 2 Li at 1.87–2.14 Å, 0 to 1 Sb at 2.07–2.39 Å, 0 to 1 P at 1.51–1.57 Å

Crystal structures of Ca5Sb3 (±5 kJ/mol)

1) Pnma, 245.2 Å³ per formula unit, relative energy 0.9 kJ/mol; a = 12.521 Å, b = 9.504 Å, c = 8.242 Å
   Ca (0.078, 0.958, 0.809): 5 Sb at 3.03–3.73 Å, 9 Ca at 3.58–4.28 Å
   Ca (0.228, 0.750, 0.180): 6 Sb at 3.16–3.79 Å, 7 Ca at 3.65–4.09 Å
   Ca (0.293, 0.750, 0.652): 5 Sb at 3.06–3.41 Å, 9 Ca at 3.58–4.28 Å
   Ca (0.505, 0.750, 0.036): 5 Sb at 3.20–3.26 Å, 8 Ca at 3.58–4.13 Å
   Sb (0.171, 0.012, 0.438): 9 Ca at 3.25–3.73 Å
   Sb (0.985, 0.750, 0.077): 8 Ca at 3.03–3.79 Å

2) P6_3/mcm, 242.9 Å³ per formula unit, relative energy 0.0 kJ/mol; a = 9.003 Å, c = 6.919 Å
   Ca (0.333, 0.667, 0.000): 6 Sb at 3.28 Å, 8 Ca at 3.46–3.84 Å
   Ca (0.252, 0.000, 0.250): 5 Sb at 3.08–3.67 Å, 10 Ca at 3.84–4.14 Å
   Sb (0.611, 0.000, 0.250): 9 Ca at 3.08–3.67 Å

Crystal structures of Ca2FeSbO6 (±7 meV/atom)

A) P2_1/c, 115.1 Å³ per formula unit, relative energy 0 meV/atom
   Ca: 9 O at 2.33–3.15 Å
   Fe: 6 O at 2.01 Å
   Sb: 6 O at 1.97 Å
   O: 1 Sb at 1.97 Å, 1 Fe at 2.01 Å, 3 Ca at 2.33–3.15 Å
   O: 1 Sb at 1.98 Å, 1 Fe at 2.02 Å, 3 Ca at 2.35–2.71 Å
   O: 1 Sb at 1.98 Å, 1 Fe at 2.02 Å, 3 Ca at 2.35–2.69 Å

B) P2_1/m, 115.5 Å³ per formula unit, relative energy 21 meV/atom
   Ca: 8 O at 2.32–2.69 Å
   Ca: 9 O at 2.33–3.13 Å
   Fe: 6 O at 1.97–2.06 Å
   Sb: 6 O at 1.95–2.00 Å
   O: 1 Sb at 1.95 Å, 1 Fe at 2.06 Å, 3 Ca at 2.37–2.69 Å
   O: 1 Sb at 1.96 Å, 1 Fe at 2.06 Å, 3 Ca at 2.33–2.69 Å
   O: 2 Sb at 2.00 Å, 2 Ca at 2.32–2.44 Å
   O: 2 Fe at 1.97 Å, 3 Ca at 2.34–3.13 Å

Crystal structures of CaSbF5

a) Cc, 114.9 Å³ per formula unit, energy above the lowest 51 meV/atom; a = 8.448 Å, b = 6.840 Å, c = 8.383 Å, β = 108.5 °
   Ca (0.490, 0.996, 0.282): 6 F at 2.23–2.36 Å
   Sb (0.477, 0.457, 0.007): 5 F at 1.97–2.30 Å
   F (0.543, 0.342, 0.823): 1 Sb at 1.97 Å, 1 Ca at 2.36 Å
   F (0.228, 0.076, 0.629): 1 Sb at 2.06 Å, 1 Ca at 2.23 Å
   F (0.759, 0.003, 0.803): 1 Sb at 2.10 Å, 1 Ca at 2.23 Å
   F (0.541, 0.715, 0.926): 1 Sb at 2.02 Å, 1 Ca at 2.29 Å
   F (0.468, 0.878, 0.527): 2 Ca at 2.25–2.27 Å, 1 Sb at 2.30 Å

b) P2_1/c, 99.5 Å³ per formula unit, energy above the lowest 0 meV/atom; a = 5.949 Å, b = 10.854 Å, c = 8.012 Å, β = 129.7 °
   Ca (0.995, 0.011, 0.248): 8 F at 2.26–2.99 Å
   Sb (0.436, 0.752, 0.158): 5 F at 1.96–2.15 Å
   F (0.163, 0.906, 0.092): 1 Sb at 2.15 Å, 2 Ca at 2.33–2.42 Å
   F (0.145, 0.600, 0.063): 1 Sb at 2.15 Å, 2 Ca at 2.35–2.39 Å
   F (0.395, 0.384, 0.422): 1 Sb at 2.07 Å, 2 Ca at 2.26–2.99 Å
   F (0.412, 0.123, 0.439): 1 Sb at 2.07 Å, 1 Ca at 2.26 Å
   F (0.137, 0.735, 0.341): 1 Sb at 1.96 Å, 1 Ca at 2.52 Å

Crystal structures of Ca2MnSbO6 (±6 kJ/mol)

a) P-1, 115.4 Å³ per formula unit, relative energy 0.0 kJ/mol
   Ca: 8 O at 2.33–2.74 Å
   Mn: 6 O at 1.92–2.22 Å
   Sb: 6 O at 1.95–1.99 Å
   O: 1 Mn at 1.92–2.22 Å, 1 Sb at 1.95–1.99 Å, 2 to 3 Ca at 2.33–2.74 Å
b) P2_1/m, 115.9 Å³ per formula unit, relative energy 13.0 kJ/mol
   Ca: 8 O at 2.31–2.75 Å
   Mn: 6 O at 1.95–2.24 Å
   Sb: 6 O at 1.94–1.99 Å
   O: 0 to 2 Sb at 1.94–1.99 Å, 2 to 3 Ca at 2.31–2.75 Å, 0 to 2 Mn at 1.95–2.24 Å

Crystal structures of CaSb2O6 (±7 meV/atom)

1) Pmn2_1, 110.4 Å³ per formula unit, energy above the lowest 168 meV/atom; a = 7.616 Å, b = 5.442 Å, c = 5.327 Å
   Ca (0.500, 0.806, 0.513): 9 O at 2.28–3.11 Å
   Sb (0.250, 0.258, 0.502): 6 O at 1.94–1.99 Å
   O (0.702, 0.550, 0.699): 2 Sb at 1.94–1.96 Å, 1 Ca at 2.30 Å
   O (0.290, 0.039, 0.792): 2 Sb at 1.97 Å, 2 Ca at 2.52–2.64 Å
   O (0.500, 0.731, 0.092): 2 Sb at 1.97 Å, 2 Ca at 2.28–3.11 Å
   O (0.500, 0.231, 0.419): 2 Sb at 1.96 Å, 1 Ca at 2.36 Å

2) P-31m, 118.2 Å³ per formula unit, energy above the lowest 0 meV/atom; a = 5.229 Å, c = 4.994 Å
   Ca (0.000, 0.000, 0.000): 6 O at 2.39 Å
   Sb (0.333, 0.667, 0.500): 6 O at 1.98 Å
   O (0.369, 0.369, 0.717): 2 Sb at 1.98 Å, 1 Ca at 2.39 Å

Crystal structures of CaMg14Sb (±2 kcal/mol)

1) Amm2, 377.0 Å³ per formula unit, relative energy 0.0 kcal/mol; a = 10.505 Å, b = 6.318 Å, c = 11.360 Å
   Ca: 2 Sb at 3.16 Å, 10 Mg at 3.24–3.31 Å
   Mg: 8 to 12 Mg at 3.09–3.30 Å, 0 to 2 Sb at 3.14–3.36 Å, 0 to 2 Ca at 3.24–3.31 Å
   Sb: 10 Mg at 3.14–3.36 Å, 2 Ca at 3.16 Å
2) P-6m2, 380.4 Å³ per formula unit, relative energy 11.2 kcal/mol; a = 6.484 Å, c = 10.451 Å
   Ca: 12 Mg at 3.24–3.30 Å
   Mg: 10 to 12 Mg at 3.15–3.33 Å, 0 to 2 Ca at 3.24–3.30 Å, 0 to 2 Sb at 3.16–3.24 Å
   Sb: 12 Mg at 3.16–3.24 Å